Relaxed crystal structure (computed, from a machine-learned potential, ±0.03 eV per atom)

### Pb2CO6
Space group P1 (No. 1), 9 atoms in the conventional cell
Cell: a = 4.226 Å, b = 5.191 Å, c = 6.378 Å, α = 111.01 °, β = 92.72 °, γ = 108.77 °
Pb ×1 at 0.6930 0.0044 0.8305; neighbours 6 O at 2.00–2.74 Å
Pb ×1 at 0.2803 0.2557 0.5500; neighbours 6 O at 2.11–2.22 Å
C ×1 at 0.1079 0.5827 0.2742; neighbours 3 O at 1.27–1.30 Å
O ×1 at 0.8599 0.3332 0.1735; neighbours 1 C at 1.29 Å, 1 Pb at 2.14 Å
O ×1 at 0.1015 0.8174 0.2570; neighbours 1 C at 1.27 Å, 1 Pb at 2.22 Å
O ×1 at 0.3597 0.5874 0.4035; neighbours 1 C at 1.30 Å, 2 Pb at 2.18–2.74 Å
O ×1 at 0.4961 0.6201 0.8659; neighbours 2 Pb at 2.00–2.11 Å
O ×1 at 0.1920 0.0212 0.7716; neighbours 3 Pb at 2.14–2.17 Å
O ×1 at 0.7655 0.2059 0.5897; neighbours 3 Pb at 2.13–2.16 Å
Volume 121.5 Å³ per formula unit, formation energy -8.37 eV per formula unit